Relaxed crystal structure (computed, machine-learned potential, ±0.05 eV/atom)

CrCoPt2
Space group P4/mmm (No. 123), 4 atoms in the conventional cell
Cell: a = 3.807 Å, c = 3.715 Å
Cr ×1; neighbours 8 Pt at 2.66 Å, 4 Co at 2.69 Å
Co ×1; neighbours 8 Pt at 2.66 Å, 4 Cr at 2.69 Å
Pt ×2; neighbours 4 Cr at 2.66 Å, 4 Co at 2.66 Å, 4 Pt at 2.69 Å
Volume 53.8 Å³ per formula unit, formation energy -0.206 eV/atom